Relaxed crystal structures (computed, ±1.2 kcal/mol per atom)

MgCrSbO4
Space group Pm (No. 6), 7 atoms in the conventional cell
Cell: a = 5.492 Å, b = 3.094 Å, c = 5.536 Å, β = 112.33 °
Mg ×1 at 0.9622 0.0000 0.9519; neighbours 6 O at 2.04–2.18 Å
Cr ×1 at 0.0860 0.0000 0.4887; neighbours 5 O at 2.10–2.51 Å
Sb ×1 at 0.4955 0.5000 0.0500; neighbours 6 O at 2.07–2.25 Å
O ×1 at 0.3509 0.0000 0.2059; neighbours 1 Mg at 2.06 Å, 2 Sb at 2.07 Å, 1 Cr at 2.51 Å
O ×1 at 0.1049 0.5000 0.7603; neighbours 2 Cr at 2.13 Å, 1 Sb at 2.14 Å, 2 Mg at 2.18 Å
O ×1 at 0.5617 0.0000 0.8273; neighbours 1 Mg at 2.04 Å, 2 Sb at 2.09 Å
O ×1 at 0.9388 0.5000 0.2160; neighbours 2 Cr at 2.10 Å, 2 Mg at 2.17 Å, 1 Sb at 2.25 Å
Volume 87.0 Å³ per formula unit, formation energy -288 kcal/mol

Pr3Zr
Space group P6_3/mmc (No. 194), 8 atoms in the conventional cell
Cell: a = 7.062 Å, c = 5.660 Å
Pr ×6 at 0.3454 0.1727 0.7500; neighbours 12 Pr at 3.40–4.90 Å, 4 Zr at 3.45–3.53 Å
Zr ×2 at 0.6667 0.3333 0.2500; neighbours 12 Pr at 3.45–3.53 Å
Volume 122.2 Å³ per formula unit, formation energy 13 kcal/mol
Same arrangement of atoms: Lu3Sn, Er3In

TlPuO3
Space group P4/mbm (No. 127), 10 atoms in the conventional cell
Cell: a = 6.051 Å, c = 4.283 Å
Pu ×2 at 0.5000 0.0000 0.0000; neighbours 6 O at 2.03–2.25 Å
Tl ×2 at 0.0000 0.0000 0.5000; neighbours 12 O at 3.03 Å
O ×2 at 0.5000 0.0000 0.5000; neighbours 2 Pu at 2.14 Å, 4 Tl at 3.03 Å
O ×4 at 0.7631 0.2631 0.0000; neighbours 2 Pu at 2.03–2.25 Å, 4 Tl at 3.03 Å
Volume 78.4 Å³ per formula unit, formation energy -268 kcal/mol
Same arrangement of atoms: SrCoO3, CsPuO3, KCuF3